## Crystal structures (calculated, machine-learned potential, ±0.03 eV/atom)

### BaCo5Nd4O15
Space group C2/c (No. 15), 100 atoms in the conventional cell
Cell: a = 17.975 Å, b = 5.447 Å, c = 13.252 Å, β = 121.15 °
Ba ×4 at 0.5000 0.9863 0.2500; neighbours 12 O at 2.60–2.91 Å
Nd ×8 at 0.2942 0.0018 0.4491; neighbours 12 O at 2.33–3.12 Å
Nd ×8 at 0.6071 0.4879 0.6437; neighbours 12 O at 2.33–3.19 Å
Co ×8 at 0.2994 0.0007 0.2013; neighbours 6 O at 1.89–1.96 Å
Co ×8 at 0.5977 0.4893 0.3962; neighbours 6 O at 1.83–2.06 Å
Co ×4 at 0.5000 0.0000 0.0000; neighbours 6 O at 1.87–1.92 Å
O ×8 at 0.5288 0.2806 0.9415; neighbours 2 Co at 1.90–2.06 Å, 3 Nd at 2.38–3.12 Å, 1 Ba at 2.73 Å
O ×8 at 0.3312 0.2255 0.1215; neighbours 2 Co at 1.89–2.02 Å, 3 Nd at 2.37–3.13 Å, 1 Ba at 2.91 Å
O ×8 at 0.6511 0.7232 0.3283; neighbours 2 Co at 1.89–2.06 Å, 3 Nd at 2.44–2.99 Å, 1 Ba at 2.76 Å
O ×8 at 0.4292 0.7870 0.5243; neighbours 2 Co at 1.87–2.03 Å, 3 Nd at 2.40–3.19 Å, 1 Ba at 2.86 Å
O ×8 at 0.7389 0.2189 0.7200; neighbours 2 Co at 1.93–1.96 Å, 4 Nd at 2.33–3.07 Å
O ×8 at 0.3988 0.0853 0.3518; neighbours 2 Co at 1.92 Å, 3 Nd at 2.33–3.13 Å, 1 Ba at 2.82 Å
O ×8 at 0.6969 0.5652 0.5528; neighbours 2 Co at 1.91–1.96 Å, 4 Nd at 2.37–3.09 Å
O ×4 at 0.5000 0.5364 0.7500; neighbours 2 Co at 1.83 Å, 2 Ba at 2.60–2.85 Å, 2 Nd at 2.93 Å
Volume 277.6 Å³ per formula unit, formation energy -2.406 eV/atom

### BaCo2NdO5
Space group P4mm (No. 99), 9 atoms in the conventional cell
Cell: a = 3.931 Å, c = 7.514 Å
Ba ×1 at 0.5000 0.5000 0.4942; neighbours 12 O at 2.78–3.07 Å
Nd ×1 at 0.5000 0.5000 0.9995; neighbours 8 O at 2.44–2.47 Å
Co ×1 at 0.0000 0.0000 0.2403; neighbours 5 O at 1.98 Å
Co ×1 at 0.0000 0.0000 0.7482; neighbours 5 O at 1.83–2.02 Å
O ×2 at 0.5000 0.0000 0.1986; neighbours 2 Co at 1.99 Å, 2 Nd at 2.47 Å, 2 Ba at 2.97 Å
O ×2 at 0.5000 0.0000 0.8081; neighbours 2 Co at 2.02 Å, 2 Nd at 2.44 Å, 2 Ba at 3.07 Å
O ×1 at 0.0000 0.0000 0.5042; neighbours 2 Co at 1.83–1.98 Å, 4 Ba at 2.78 Å
Volume 116.1 Å³ per formula unit, formation energy -2.364 eV/atom

### Ba3Co6Nd3O17
Space group C2/m (No. 12), 58 atoms in the conventional cell
Cell: a = 15.993 Å, b = 5.506 Å, c = 9.341 Å, β = 123.75 °
Ba ×4 at 0.3360 0.0000 0.1748; neighbours 12 O at 2.69–3.01 Å
Ba ×2 at 0.0000 0.0000 0.5000; neighbours 12 O at 2.75–2.92 Å
Nd ×4 at 0.1738 0.0000 0.3495; neighbours 11 O at 2.52–2.75 Å
Nd ×2 at 0.0000 0.5000 0.0000; neighbours 10 O at 2.47–2.80 Å
Co ×4 at 0.7541 0.5000 0.7536; neighbours 6 O at 1.81–2.07 Å
Co ×4 at 0.0843 0.5000 0.4123; neighbours 6 O at 1.84–2.00 Å
Co ×4 at 0.9171 0.0000 0.0858; neighbours 5 O at 1.86–1.97 Å
O ×8 at 0.6714 0.2417 0.5693; neighbours 2 Co at 1.90–2.05 Å, 2 Nd at 2.52 Å, 2 Ba at 2.80–2.83 Å
O ×8 at 0.0107 0.2430 0.2333; neighbours 2 Co at 1.91–2.00 Å, 2 Nd at 2.52–2.57 Å, 2 Ba at 2.90–2.92 Å
O ×8 at 0.8552 0.7665 0.9125; neighbours 2 Co at 1.86–2.07 Å, 2 Nd at 2.47–2.57 Å, 2 Ba at 2.98–3.01 Å
O ×2 at 0.5000 0.0000 0.5000; neighbours 2 Co at 1.93 Å, 4 Ba at 2.69–2.75 Å
O ×4 at 0.3240 0.5000 0.1618; neighbours 2 Co at 1.81–1.97 Å, 4 Ba at 2.74–2.83 Å
O ×4 at 0.1697 0.5000 0.3381; neighbours 2 Co at 1.84 Å, 4 Nd at 2.58–2.80 Å
Volume 342.0 Å³ per formula unit, formation energy -2.273 eV/atom

### BaCo4NdO12
Space group P-4 (No. 81), 18 atoms in the conventional cell
Cell: a = 5.370 Å, c = 7.519 Å
Ba ×1 at 0.5000 0.5000 0.5000; neighbours 12 O at 2.69–2.82 Å
Nd ×1 at 0.0000 0.0000 0.0000; neighbours 12 O at 2.52–2.69 Å
Co ×2 at 0.0000 0.5000 0.2477; neighbours 6 O at 1.79–1.97 Å
Co ×2 at 0.0000 0.5000 0.7470; neighbours 6 O at 1.78–2.02 Å
O ×4 at 0.2346 0.2430 0.7667; neighbours 2 Co at 1.87–1.94 Å, 1 Nd at 2.52 Å, 1 Ba at 2.82 Å
O ×4 at 0.2273 0.2573 0.2372; neighbours 2 Co at 1.79–2.02 Å, 1 Nd at 2.56 Å, 1 Ba at 2.78 Å
O ×2 at 0.0000 0.5000 0.9889; neighbours 2 Co at 1.82–1.95 Å, 2 Nd at 2.69 Å
O ×2 at 0.0000 0.5000 0.5099; neighbours 2 Co at 1.78–1.97 Å, 2 Ba at 2.69 Å
Volume 216.8 Å³ per formula unit, formation energy -1.238 eV/atom

### Ba2Co4Nd2O11
Space group Pmmm (No. 47), 19 atoms in the conventional cell
Cell: a = 3.853 Å, b = 7.549 Å, c = 7.889 Å
Ba ×2 at 0.0000 0.5000 0.2482; neighbours 12 O at 2.75–3.06 Å
Nd ×2 at 0.0000 0.0000 0.2675; neighbours 10 O at 2.50–2.66 Å
Co ×2 at 0.5000 0.2495 0.5000; neighbours 6 O at 1.88–2.13 Å
Co ×2 at 0.5000 0.2457 0.0000; neighbours 5 O at 1.86–1.97 Å
O ×1 at 0.5000 0.5000 0.0000; neighbours 2 Co at 1.92 Å, 4 Ba at 2.75 Å
O ×1 at 0.5000 0.5000 0.5000; neighbours 2 Co at 1.89 Å, 4 Ba at 2.77 Å
O ×1 at 0.5000 0.0000 0.5000; neighbours 2 Co at 1.88 Å, 4 Nd at 2.66 Å
O ×2 at 0.0000 0.1894 0.0000; neighbours 2 Co at 1.97 Å, 2 Nd at 2.55 Å, 2 Ba at 3.06 Å
O ×2 at 0.0000 0.2325 0.5000; neighbours 2 Co at 1.93 Å, 2 Nd at 2.54 Å, 2 Ba at 2.83 Å
O ×4 at 0.5000 0.2072 0.2334; neighbours 2 Co at 1.86–2.13 Å, 2 Nd at 2.50 Å, 2 Ba at 2.93 Å
Volume 229.5 Å³ per formula unit, formation energy -2.308 eV/atom

### Ba2Co4Nd2O11
Space group I4/mmm (No. 139), 38 atoms in the conventional cell
Cell: a = 5.557 Å, c = 15.010 Å
Ba ×4 at 0.0000 0.5000 0.7500; neighbours 12 O at 2.78–2.95 Å
Nd ×4 at 0.0000 0.5000 0.5000; neighbours 10 O at 2.51–2.78 Å
Co ×4 at 0.0000 0.0000 0.6256; neighbours 5 O at 1.88–1.98 Å
Co ×4 at 0.5000 0.5000 0.6209; neighbours 6 O at 1.81–2.09 Å
O ×16 at 0.7645 0.2355 0.6040; neighbours 2 Co at 1.88–2.09 Å, 2 Nd at 2.51 Å, 2 Ba at 2.95 Å
O ×4 at 0.0000 0.0000 0.7578; neighbours 2 Co at 1.82–1.98 Å, 4 Ba at 2.78 Å
O ×2 at 0.0000 0.0000 0.0000; neighbours 2 Co at 1.81 Å, 4 Nd at 2.78 Å
Volume 231.7 Å³ per formula unit, formation energy -2.308 eV/atom
Same arrangement of atoms: Ba2Co4Pr2O11